Relaxed crystal structure (computed, from a machine-learned potential, ±1.2 kcal/mol per atom)

### KMg6Si
Space group Amm2 (No. 38), 16 atoms in the conventional cell
Cell: a = 4.792 Å, b = 6.154 Å, c = 13.999 Å
K ×2; neighbours 14 Mg at 3.34–4.19 Å, 2 Si at 3.42 Å, 2 K at 4.79 Å
Mg ×4; neighbours 1 Si at 2.77 Å, 8 Mg at 2.94–3.30 Å, 2 K at 3.64–4.02 Å
Mg ×4; neighbours 2 Si at 2.85 Å, 5 Mg at 3.03–3.30 Å, 2 K at 3.35 Å
Mg ×2; neighbours 8 Mg at 3.03–3.30 Å, 2 K at 3.34 Å
Mg ×2; neighbours 6 Mg at 3.18–3.30 Å, 4 K at 4.19 Å
Si ×2; neighbours 6 Mg at 2.77–2.85 Å, 2 K at 3.42 Å
Volume 206.4 Å³ per formula unit, formation energy 33 kcal/mol


Relaxed crystal structures

Pb
Space group P6_3/mmc (No. 194), 2 atoms in the conventional cell
Cell: a = 3.453 Å, c = 5.703 Å
Pb ×2 at 0.3333 0.6667 0.2500; neighbours 12 Pb at 3.45–3.48 Å
Volume 29.4 Å³ per formula unit, formation energy 0 kcal/mol

MgV4O8
Space group Cm (No. 8), 26 atoms in the conventional cell
Cell: a = 9.825 Å, b = 5.174 Å, c = 7.323 Å, β = 131.81 °
Mg ×2 at 0.1250 0.5000 0.9412; neighbours 6 O at 2.05–2.15 Å
V ×2 at 0.3481 0.0000 0.0125; neighbours 6 O at 2.01–2.06 Å
V ×2 at 0.9912 0.0000 0.4770; neighbours 6 O at 1.97–2.08 Å
V ×2 at 0.8026 0.0000 0.7430; neighbours 5 O at 1.65–1.97 Å
V ×2 at 0.6812 0.5000 0.2199; neighbours 5 O at 1.65–1.96 Å
O ×4 at 0.9888 0.7565 0.9826; neighbours 3 V at 1.93–2.03 Å, 1 Mg at 2.05 Å
O ×2 at 0.7985 0.0000 0.5136; neighbours 2 V at 1.65–2.08 Å
O ×4 at 0.6516 0.2479 0.7445; neighbours 3 V at 1.97–2.06 Å, 1 Mg at 2.07 Å
O ×4 at 0.8357 0.7382 0.2186; neighbours 3 V at 1.96–2.01 Å, 1 Mg at 2.15 Å
O ×2 at 0.6887 0.5000 0.4514; neighbours 2 V at 1.65–2.07 Å
Volume 138.7 Å³ per formula unit, formation energy -774 kcal/mol

Ta7Co6
Space group R-3m (No. 166), 39 atoms in the conventional cell
Cell: a = 4.946 Å, c = 26.198 Å
Ta ×3 at 0.0000 0.0000 0.0000; neighbours 6 Co at 2.52 Å, 12 Ta at 2.87–4.18 Å
Ta ×6 at 0.6667 0.3333 0.1674; neighbours 6 Co at 2.72 Å, 9 Ta at 2.86–3.15 Å
Ta ×6 at 0.3333 0.6667 0.3211; neighbours 7 Ta at 2.74–2.93 Å, 9 Co at 2.75–3.02 Å
Ta ×6 at 0.3333 0.6667 0.2166; neighbours 11 Ta at 2.62–4.18 Å, 6 Co at 2.67 Å
Co ×18 at 0.3410 0.1705 0.0782; neighbours 4 Co at 2.42–2.53 Å, 8 Ta at 2.52–3.02 Å
Volume 185.0 Å³ per formula unit, formation energy -78 kcal/mol